# Crystal structures (calculated, ±0.03 eV per atom)

### BiO2
Space group C2/c (No. 15), 24 atoms in the conventional cell
Cell: a = 14.932 Å, b = 5.982 Å, c = 4.405 Å, β = 102.51 °
Bi ×8 at 0.8936 0.7787 0.9249; neighbours 6 O at 2.10–2.81 Å
O ×8 at 0.7537 0.8481 0.8932; neighbours 1 O at 1.52 Å, 2 Bi at 2.10–2.61 Å
O ×8 at 0.5824 0.6273 0.5715; neighbours 4 Bi at 2.12–2.81 Å
Volume 48.0 Å³ per formula unit, formation energy -2.33 eV per formula unit

---

### MgNi2Mo2O8
Space group P1 (No. 1), 13 atoms in the conventional cell
Cell: a = 4.832 Å, b = 4.960 Å, c = 5.675 Å, α = 90.29 °, β = 90.53 °, γ = 92.90 °
Mg ×1 at 0.9881 0.7829 0.3944; neighbours 6 O at 1.94–2.23 Å
Ni ×1 at 0.4880 0.7502 0.3544; neighbours 6 O at 2.01–2.26 Å
Ni ×1 at 0.5040 0.2409 0.6314; neighbours 6 O at 2.04–2.26 Å
Mo ×1 at 0.0239 0.7102 0.8680; neighbours 6 O at 1.85–2.19 Å, 1 Mo at 2.61 Å
Mo ×1 at 0.9784 0.2729 0.1217; neighbours 6 O at 1.83–2.14 Å, 1 Mo at 2.61 Å
O ×1 at 0.7408 0.0869 0.3701; neighbours 1 Mg at 1.97 Å, 2 Ni at 2.02–2.05 Å, 1 Mo at 2.02 Å
O ×1 at 0.2319 0.4163 0.3521; neighbours 1 Mo at 1.89 Å, 2 Ni at 2.02–2.26 Å, 1 Mg at 2.23 Å
O ×1 at 0.2651 0.8889 0.6307; neighbours 1 Mg at 1.94 Å, 1 Mo at 1.97 Å, 2 Ni at 2.04 Å
O ×1 at 0.7619 0.5988 0.6443; neighbours 1 Mo at 1.85 Å, 1 Mg at 2.00 Å, 2 Ni at 2.12–2.26 Å
O ×1 at 0.7992 0.0834 0.8823; neighbours 2 Mo at 1.83–2.19 Å, 1 Ni at 2.18 Å
O ×1 at 0.2534 0.4137 0.8702; neighbours 2 Mo at 1.89–2.06 Å, 1 Ni at 2.04 Å
O ×1 at 0.2079 0.9149 0.1230; neighbours 2 Mo at 1.95–2.14 Å, 1 Mg at 1.97 Å, 1 Ni at 2.08 Å
O ×1 at 0.7575 0.5900 0.1325; neighbours 2 Mo at 1.95–2.06 Å, 1 Ni at 2.01 Å, 1 Mg at 2.05 Å
Volume 135.8 Å³ per formula unit, formation energy -23.53 eV per formula unit

---

### Fe2O3
Space group P1 (No. 1), 80 atoms in the conventional cell
Cell: a = 9.140 Å, b = 9.451 Å, c = 10.175 Å, α = 91.05 °, β = 92.79 °, γ = 92.89 °
Fe: neighbours 4 to 6 O at 1.81–2.35 Å
O: neighbours 2 to 5 Fe at 1.81–2.35 Å
Volume 54.8 Å³ per formula unit, formation energy -7.69 eV per formula unit

---

### Na3Ni2C2P2O14
Space group P-1 (No. 2), 46 atoms in the conventional cell
Cell: a = 6.262 Å, b = 8.859 Å, c = 9.970 Å, α = 90.78 °, β = 90.13 °, γ = 90.03 °
Na ×2 at 0.9388 0.2446 0.1312; neighbours 7 O at 2.24–2.79 Å
Na ×2 at 0.9840 0.2432 0.6359; neighbours 7 O at 2.25–2.85 Å
Na ×2 at 0.5174 0.2449 0.6298; neighbours 7 O at 2.25–2.79 Å
Ni ×2 at 0.2551 0.3493 0.8618; neighbours 6 O at 1.88–1.96 Å
Ni ×2 at 0.2451 0.3446 0.3566; neighbours 6 O at 1.88–1.96 Å
P ×2 at 0.7567 0.4315 0.8919; neighbours 4 O at 1.52–1.55 Å
P ×2 at 0.7475 0.4270 0.3962; neighbours 4 O at 1.52–1.56 Å
C ×2 at 0.2577 0.0916 0.9085; neighbours 3 O at 1.21–1.32 Å
C ×2 at 0.2465 0.0831 0.3924; neighbours 3 O at 1.23–1.31 Å
O ×2 at 0.7506 0.0413 0.0661; neighbours 1 C at 1.21 Å, 1 Na at 2.24 Å
O ×2 at 0.7521 0.0540 0.5921; neighbours 1 C at 1.23 Å, 2 Na at 2.25–2.27 Å
O ×2 at 0.2582 0.1509 0.7877; neighbours 1 C at 1.32 Å, 1 Ni at 1.90 Å, 2 Na at 2.42–2.43 Å
O ×2 at 0.2421 0.1503 0.2775; neighbours 1 C at 1.30 Å, 1 Ni at 1.88 Å, 1 Na at 2.54 Å
O ×2 at 0.2632 0.2031 0.9964; neighbours 1 C at 1.31 Å, 1 Ni at 1.88 Å, 1 Na at 2.46 Å
O ×2 at 0.2491 0.1843 0.4888; neighbours 1 C at 1.31 Å, 1 Ni at 1.95 Å, 2 Na at 2.25–2.27 Å
O ×2 at 0.9443 0.3224 0.8609; neighbours 1 P at 1.55 Å, 1 Ni at 1.96 Å, 2 Na at 2.35–2.79 Å
O ×2 at 0.5635 0.3386 0.8448; neighbours 1 P at 1.53 Å, 1 Ni at 1.94 Å, 1 Na at 2.30 Å
O ×2 at 0.9347 0.3221 0.3612; neighbours 1 P at 1.53 Å, 1 Ni at 1.96 Å, 2 Na at 2.38–2.85 Å
O ×2 at 0.5533 0.3301 0.3625; neighbours 1 P at 1.52 Å, 1 Ni at 1.93 Å, 1 Na at 2.79 Å
O ×2 at 0.2188 0.4206 0.1814; neighbours 1 P at 1.52 Å, 1 Ni at 1.89 Å, 1 Na at 2.39 Å
O ×2 at 0.2442 0.4232 0.6782; neighbours 1 P at 1.53 Å, 1 Ni at 1.95 Å, 2 Na at 2.31–2.38 Å
O ×2 at 0.7524 0.4639 0.0441; neighbours 1 P at 1.54 Å, 1 Ni at 1.89 Å, 1 Na at 2.44 Å
O ×2 at 0.7547 0.4629 0.5498; neighbours 1 P at 1.56 Å, 1 Ni at 1.93 Å, 2 Na at 2.57 Å
Volume 276.5 Å³ per formula unit, formation energy -41.81 eV per formula unit